# Relaxed crystal structures (calculated, ±0.05 eV per atom)

CaCuSb2O7
Space group P2/c (No. 13), 66 atoms in the conventional cell
Cell: a = 9.888 Å, b = 8.852 Å, c = 10.932 Å, β = 97.12 °
Ca ×4 at 0.8423 0.4571 0.9037
Ca ×2 at 0.5000 0.9316 0.7500
Cu ×4 at 0.2214 0.9220 0.0986
Cu ×2 at 0.5000 0.4344 0.2500
Sb ×4 at 0.8254 0.2022 0.1868
Sb ×4 at 0.8343 0.7776 0.1171
Sb ×4 at 0.4664 0.2799 0.5332
O ×4 at 0.7664 0.7524 0.5149
O ×4 at 0.1439 0.7735 0.2112
O ×2 at 0.0000 0.8776 0.7500
O ×4 at 0.5564 0.9060 0.3982
O ×4 at 0.0617 0.3495 0.9681
O ×4 at 0.7307 0.9123 0.7922
O ×4 at 0.6611 0.3118 0.5691
O ×4 at 0.5469 0.7222 0.6387
O ×4 at 0.4071 0.4430 0.6205
O ×4 at 0.1686 0.9815 0.4317
O ×4 at 0.1691 0.4015 0.2636
Volume 158.2 Å³ per formula unit, formation energy -18.37 eV per formula unit

NdCrGe3
Space group P6_3/mmc (No. 194), 10 atoms in the conventional cell
Cell: a = 6.083 Å, c = 5.677 Å
Nd ×2 at 0.6667 0.3333 0.2500
Cr ×2 at 0.0000 0.0000 0.0000
Ge ×6 at 0.8066 0.6133 0.7500
Volume 91.0 Å³ per formula unit, formation energy -2.48 eV per formula unit
Same arrangement of atoms: LaVGe3, PrCrGe3, LaTiGe3, PrTiGe3

Be2RuPd
Space group P4/mmm (No. 123), 4 atoms in the conventional cell
Cell: a = 3.965 Å, c = 2.735 Å
Be ×2 at 0.5000 0.0000 0.0000
Pd ×1 at 0.5000 0.5000 0.5000
Ru ×1 at 0.0000 0.0000 0.5000
Volume 43.0 Å³ per formula unit, formation energy -1.51 eV per formula unit
Same arrangement of atoms: CaScTl2, Na2BaSr

TlBr2
Space group Pnna (No. 52), 24 atoms in the conventional cell
Cell: a = 7.907 Å, b = 10.121 Å, c = 10.334 Å
Tl ×4 at 0.6748 0.7500 0.2500
Tl ×4 at 0.2500 0.5000 0.1795
Br ×8 at 0.3518 0.6953 0.0428
Br ×8 at 0.9947 0.5489 0.3249
Volume 103.4 Å³ per formula unit, formation energy -2.04 eV per formula unit

Li3Mn4P8O28
Space group P1 (No. 1), 86 atoms in the conventional cell
Cell: a = 9.357 Å, b = 9.421 Å, c = 11.030 Å, α = 91.61 °, β = 100.62 °, γ = 90.47 °
Li: neighbours 4 O at 1.78–2.48 Å
Mn: neighbours 5 to 6 O at 1.83–2.41 Å
P: neighbours 4 O at 1.46–1.61 Å
O: neighbours 1 to 2 P at 1.46–1.61 Å, 0 to 2 Li at 1.78–2.48 Å, 0 to 2 Mn at 1.83–2.41 Å
Volume 477.6 Å³ per formula unit, formation energy -99.72 eV per formula unit

NaCaN3
Space group P1 (No. 1), 20 atoms in the conventional cell
Cell: a = 3.838 Å, b = 4.741 Å, c = 27.275 Å, α = 90.38 °, β = 90.68 °, γ = 90.00 °
Na ×1 at 0.9621 0.4092 0.4089
Na ×1 at 0.1680 0.3842 0.9108
Na ×1 at 0.4776 0.9169 0.5889
Na ×1 at 0.6832 0.8901 0.0909
Ca ×1 at 0.4683 0.9121 0.4810
Ca ×1 at 0.6741 0.8858 0.9830
Ca ×1 at 0.9713 0.4135 0.5168
Ca ×1 at 0.1771 0.3871 0.0188
N ×1 at 0.5606 0.2860 0.2176
N ×1 at 0.0220 0.6336 0.3108
N ×1 at 0.5456 0.1419 0.6886
N ×1 at 0.0936 0.7970 0.7834
N ×1 at 0.5898 0.2973 0.7180
N ×1 at 0.1210 0.6328 0.8114
N ×1 at 0.1788 0.8879 0.0392
N ×1 at 0.6723 0.3850 0.9626
N ×1 at 0.4666 0.4112 0.4606
N ×1 at 0.9732 0.9143 0.5372
N ×1 at 0.6167 0.1254 0.1896
N ×1 at 0.0777 0.7883 0.2822
Volume 124.0 Å³ per formula unit, formation energy -0.90 eV per formula unit

---

# Relaxed crystal structures (±1.2 kcal/mol per atom)

ErCr6Al6
Space group Immm (No. 71), 26 atoms in the conventional cell
Cell: a = 5.067 Å, b = 8.712 Å, c = 8.794 Å
Er ×2 at 0.5000 0.5000 0.5000; neighbours 8 Al at 2.90–3.03 Å, 12 Cr at 3.30–3.34 Å
Al ×4 at 0.0000 0.6546 0.0000; neighbours 6 Cr at 2.64–2.67 Å, 3 Al at 2.69–2.87 Å, 1 Er at 3.01 Å
Al ×4 at 0.5000 0.5000 0.1708; neighbours 6 Cr at 2.61–2.65 Å, 1 Er at 2.90 Å, 1 Al at 3.00 Å
Al ×4 at 0.5000 0.1900 0.0000; neighbours 6 Cr at 2.59–2.69 Å, 2 Al at 2.87 Å, 2 Er at 3.03 Å
Cr ×8 at 0.2500 0.2500 0.7500; neighbours 4 Cr at 2.52 Å, 6 Al at 2.59–2.67 Å, 2 Er at 3.34 Å
Cr ×4 at 0.0000 0.5000 0.7412; neighbours 4 Cr at 2.52 Å, 6 Al at 2.64–2.69 Å, 2 Er at 3.30 Å
Volume 194.1 Å³ per formula unit, formation energy -38 kcal/mol

---

Zr4H22N4O3F20
Space group Cc (No. 9), 212 atoms in the conventional cell
Cell: a = 23.651 Å, b = 6.690 Å, c = 15.055 Å, β = 120.15 °
Zr ×4 at 0.4964 0.4828 0.4895; neighbours 8 F at 2.00–2.24 Å
Zr ×4 at 0.6516 0.4911 0.7275; neighbours 7 F at 1.97–2.33 Å, 1 O at 2.31 Å
Zr ×4 at 0.7819 0.5528 0.6659; neighbours 7 F at 1.96–2.28 Å, 1 O at 2.32 Å
Zr ×4 at 0.9381 0.5197 0.9052; neighbours 8 F at 1.97–2.25 Å
H ×4 at 0.1354 0.4234 0.1495; neighbours 1 F at 0.95 Å
H ×4 at 0.1150 0.5569 0.0496
H ×4 at 0.1496 0.5892 0.0856
H ×4 at 0.2961 0.5230 0.2889; neighbours 1 N at 1.03 Å
H ×4 at 0.5150 0.0225 0.7724; neighbours 1 N at 1.03 Å
H ×4 at 0.5585 0.9159 0.7244; neighbours 1 N at 1.02 Å
H ×4 at 0.4825 0.9979 0.6428; neighbours 1 N at 1.03 Å
H ×4 at 0.5423 0.1582 0.7092; neighbours 1 N at 1.02 Å
H ×4 at 0.3764 0.6639 0.6681; neighbours 1 N at 1.02 Å
H ×4 at 0.3705 0.4262 0.6843; neighbours 1 N at 1.03 Å
H ×4 at 0.4101 0.5007 0.6227; neighbours 1 N at 1.03 Å
H ×4 at 0.4438 0.5345 0.7506; neighbours 1 N at 1.02 Å
H ×4 at 0.3463 0.4259 0.4040; neighbours 1 N at 1.02 Å
H ×4 at 0.2704 0.4823 0.3750; neighbours 1 N at 1.04 Å
H ×4 at 0.3274 0.7647 0.4696
H ×4 at 0.7839 0.2091 0.8167; neighbours 1 N at 1.02 Å
H ×4 at 0.7464 0.1127 0.5011; neighbours 1 O at 0.97 Å
H ×4 at 0.6907 0.1184 0.3886; neighbours 1 O at 0.96 Å
H ×4 at 0.5809 0.5683 0.3398; neighbours 1 O at 0.97 Å
H ×4 at 0.6525 0.6377 0.4100; neighbours 1 O at 0.98 Å
H ×4 at 0.2811 0.1355 0.4826; neighbours 1 O at 0.98 Å
H ×4 at 0.3535 0.0785 0.5529; neighbours 1 O at 0.97 Å
N ×4 at 0.6210 0.2307 0.4481
N ×4 at 0.5241 0.0221 0.7122; neighbours 4 H at 1.02 Å
N ×4 at 0.4012 0.5316 0.6813; neighbours 4 H at 1.02 Å
N ×4 at 0.2989 0.4310 0.3455; neighbours 4 H at 1.02–1.04 Å
O ×4 at 0.2270 0.5380 0.4374; neighbours 2 H at 0.96 Å
O ×4 at 0.6180 0.6252 0.3378; neighbours 2 H at 0.97 Å, 1 Zr at 2.31 Å
O ×4 at 0.3173 0.1455 0.5532; neighbours 2 H at 0.97 Å, 1 Zr at 2.32 Å
F ×4 at 0.0167 0.3212 0.0196; neighbours 2 Zr at 2.09–2.23 Å
F ×4 at 0.1350 0.3530 0.2038; neighbours 1 H at 0.95 Å, 1 Zr at 2.33 Å
F ×4 at 0.5461 0.5449 0.1559; neighbours 2 Zr at 2.18 Å
F ×4 at 0.5107 0.0440 0.8770; neighbours 1 Zr at 1.97 Å
F ×4 at 0.9219 0.2165 0.8676; neighbours 2 Zr at 2.09–2.24 Å
F ×4 at 0.4168 0.9955 0.0189; neighbours 1 Zr at 2.02 Å
F ×4 at 0.7164 0.3486 0.6827; neighbours 2 Zr at 2.17 Å
F ×4 at 0.1010 0.9942 0.0663; neighbours 2 Zr at 2.10–2.15 Å
F ×4 at 0.2284 0.0847 0.3591; neighbours 1 Zr at 1.97 Å
F ×4 at 0.6279 0.7488 0.7635; neighbours 1 Zr at 1.97 Å
F ×4 at 0.7979 0.2870 0.6217; neighbours 1 Zr at 2.00 Å
F ×4 at 0.9184 0.8243 0.8782; neighbours 2 Zr at 2.08–2.18 Å
F ×4 at 0.5108 0.2177 0.0323; neighbours 2 Zr at 2.08–2.25 Å
F ×4 at 0.3908 0.0365 0.7413; neighbours 2 Zr at 2.14–2.23 Å
F ×4 at 0.8050 0.8421 0.6954; neighbours 1 Zr at 2.00 Å
F ×4 at 0.7149 0.6913 0.7171; neighbours 2 Zr at 2.07–2.28 Å
F ×4 at 0.8323 0.5013 0.8279; neighbours 2 Zr at 2.14–2.17 Å
F ×4 at 0.5156 0.5028 0.8741; neighbours 1 Zr at 2.01 Å
F ×4 at 0.4250 0.5436 0.0236; neighbours 1 Zr at 2.00 Å
F ×4 at 0.7036 0.6112 0.5337; neighbours 1 Zr at 1.96 Å
Volume 515.0 Å³ per formula unit, formation energy -2366 kcal/mol

---

ZnNi2S4
Space group Imma (No. 74), 28 atoms in the conventional cell
Cell: a = 6.823 Å, b = 6.984 Å, c = 9.666 Å
Zn ×4 at 0.0000 0.0000 0.5000; neighbours 6 S at 2.47 Å
Ni ×4 at 0.2500 0.2500 0.7500; neighbours 6 S at 2.28 Å
Ni ×4 at 0.0000 0.5000 0.0000; neighbours 6 S at 2.38–2.40 Å
S ×8 at 0.5000 0.4671 0.7451; neighbours 3 Ni at 2.28–2.38 Å, 1 Zn at 2.47 Å
S ×8 at 0.2589 0.2500 0.5145; neighbours 3 Ni at 2.28–2.40 Å, 2 Zn at 2.49 Å
Volume 115.2 Å³ per formula unit, formation energy -68 kcal/mol

---

NdCrS2O
Space group C2/m (No. 12), 20 atoms in the conventional cell
Cell: a = 11.352 Å, b = 3.659 Å, c = 7.859 Å, β = 90.24 °
Nd ×4 at 0.7346 0.0000 0.7926; neighbours 3 O at 2.29–2.39 Å, 6 S at 2.93–3.17 Å
Cr ×2 at 0.0000 0.0000 0.0000; neighbours 2 O at 1.96 Å, 4 S at 2.46 Å
Cr ×2 at 0.5000 0.0000 0.5000; neighbours 6 S at 2.41 Å
S ×4 at 0.8628 0.0000 0.4691; neighbours 2 Cr at 2.41 Å, 3 Nd at 2.93–2.96 Å
S ×4 at 0.5450 0.0000 0.1987; neighbours 3 Cr at 2.42–2.46 Å, 3 Nd at 3.10–3.17 Å
O ×4 at 0.6668 0.5000 0.9387; neighbours 1 Cr at 1.96 Å, 3 Nd at 2.29–2.39 Å
Volume 81.6 Å³ per formula unit, formation energy -256 kcal/mol